Crystal structures (computed, from a machine-learned potential, ±3 kJ/mol per atom)

### In2Ta3Cl9
Space group C2/m (No. 12), 56 atoms in the conventional cell
Cell: a = 10.756 Å, b = 15.287 Å, c = 9.458 Å, β = 117.10 °
Ta ×8 at 0.6315 0.4061 0.6420; neighbours 5 Cl at 2.45–2.60 Å, 4 Ta at 2.87 Å
Ta ×4 at 0.3970 0.5000 0.6359; neighbours 5 Cl at 2.46–2.56 Å, 4 Ta at 2.88 Å
In ×8 at 0.1002 0.3484 0.8340; neighbours 5 Cl at 2.98–3.41 Å
Cl ×8 at 0.2018 0.7147 0.1760; neighbours 1 Ta at 2.60 Å, 3 In at 2.98–3.35 Å
Cl ×4 at 0.8175 0.5000 0.8390; neighbours 2 Ta at 2.48 Å
Cl ×4 at 0.2658 0.5000 0.8032; neighbours 1 Ta at 2.56 Å, 2 In at 3.02 Å
Cl ×8 at 0.0342 0.1129 0.8294; neighbours 2 Ta at 2.45 Å
Cl ×8 at 0.7782 0.3870 0.5073; neighbours 2 Ta at 2.45 Å
Cl ×4 at 0.0000 0.7757 0.5000; neighbours 2 Ta at 2.46 Å, 2 In at 3.41 Å
Volume 346.1 Å³ per formula unit, formation energy -1812 kJ/mol

---

### InTeCl
Space group P2_1/c (No. 14), 24 atoms in the conventional cell
Cell: a = 7.376 Å, b = 14.009 Å, c = 7.050 Å, β = 94.07 °
In ×4 at 0.2065 0.0236 0.3735; neighbours 1 Cl at 2.39 Å, 3 Te at 2.76–2.82 Å
In ×4 at 0.1824 0.3120 0.3742; neighbours 2 Cl at 2.41–3.10 Å, 3 Te at 2.77–2.88 Å
Te ×4 at 0.8407 0.0022 0.2360; neighbours 3 In at 2.78–2.82 Å
Te ×4 at 0.3992 0.1724 0.2284; neighbours 3 In at 2.76–2.88 Å
Cl ×4 at 0.9331 0.2336 0.5123; neighbours 2 In at 2.41–3.10 Å
Cl ×4 at 0.6086 0.3961 0.2292; neighbours 1 In at 2.39 Å
Volume 90.8 Å³ per formula unit, formation energy -240 kJ/mol

---

### In3Ti2Cl9
Space group P6_3mc (No. 186), 28 atoms in the conventional cell
Cell: a = 6.978 Å, c = 16.996 Å
Ti ×2 at 0.3333 0.6667 0.8337; neighbours 6 Cl at 2.36–2.44 Å
Ti ×2 at 0.3333 0.6667 0.6628; neighbours 6 Cl at 2.35–2.46 Å
In ×2 at 0.3333 0.6667 0.0626; neighbours 3 Cl at 3.23 Å
In ×2 at 0.3333 0.6667 0.4446; neighbours 3 Cl at 3.10 Å
In ×2 at 0.0000 0.0000 0.2722; neighbours 3 Cl at 3.14 Å
Cl ×6 at 0.1716 0.8284 0.5860; neighbours 1 Ti at 2.35 Å, 1 In at 3.10 Å
Cl ×6 at 0.1710 0.8290 0.9114; neighbours 1 Ti at 2.36 Å, 2 In at 3.14–3.23 Å
Cl ×6 at 0.0063 0.5032 0.7491; neighbours 2 Ti at 2.44–2.46 Å
Volume 358.4 Å³ per formula unit, formation energy -2031 kJ/mol